Crystal structures (computed, ±0.03 eV per atom)

### Sr2MgTiO4
Space group Cm (No. 8), 16 atoms in the conventional cell
Cell: a = 19.944 Å, b = 3.712 Å, c = 3.713 Å, β = 100.48 °
Sr ×2 at 0.1678 0.0000 0.1671; neighbours 5 O at 2.31–2.63 Å
Sr ×2 at 0.3047 0.5000 0.8008; neighbours 5 O at 2.65–2.90 Å
Mg ×2 at 0.0570 0.5000 0.5588; neighbours 5 O at 1.96–2.01 Å
Ti ×2 at 0.4908 0.5000 0.9939; neighbours 4 O at 1.93 Å
O ×2 at 0.2857 0.0000 0.2825; neighbours 5 Sr at 2.31–2.65 Å
O ×2 at 0.1569 0.5000 0.6564; neighbours 1 Mg at 1.96 Å, 5 Sr at 2.63–2.90 Å
O ×2 at 0.0176 0.5000 0.0203; neighbours 2 Ti at 1.93 Å, 2 Mg at 2.01 Å
O ×2 at 0.0175 0.0000 0.5203; neighbours 2 Ti at 1.93 Å, 2 Mg at 2.01 Å
Volume 135.1 Å³ per formula unit, formation energy -22.02 eV per formula unit

---

### Sr2MgTiO4
Space group Cm (No. 8), 16 atoms in the conventional cell
Cell: a = 5.625 Å, b = 5.391 Å, c = 8.114 Å, β = 94.32 °
Sr ×2 at 0.8492 0.5000 0.7123; neighbours 9 O at 2.55–3.09 Å
Sr ×2 at 0.3026 0.5000 0.3964; neighbours 5 O at 2.37–3.09 Å
Mg ×2 at 0.7650 0.5000 0.1419; neighbours 3 O at 2.02–2.10 Å
Ti ×2 at 0.3589 0.5000 0.9351; neighbours 5 O at 1.82–2.10 Å
O ×2 at 0.8503 0.5000 0.3880; neighbours 1 Mg at 2.02 Å, 5 Sr at 2.54–3.09 Å
O ×2 at 0.3939 0.5000 0.6866; neighbours 1 Ti at 2.04 Å, 5 Sr at 2.37–3.09 Å
O ×4 at 0.1521 0.7581 0.9486; neighbours 2 Ti at 1.82–2.10 Å, 1 Mg at 2.10 Å, 2 Sr at 2.63–2.83 Å
Volume 122.7 Å³ per formula unit, formation energy -21.73 eV per formula unit

---

### SrMg6TiO8
Space group P4/mmm (No. 123), 16 atoms in the conventional cell
Cell: a = 4.430 Å, c = 8.749 Å
Sr ×1 at 0.5000 0.5000 0.5000; neighbours 6 O at 2.22–2.33 Å
Mg ×1 at 0.0000 0.0000 0.0000; neighbours 6 O at 2.17–2.22 Å
Mg ×1 at 0.0000 0.0000 0.5000; neighbours 6 O at 2.21 Å
Mg ×4 at 0.0000 0.5000 0.7586; neighbours 6 O at 2.11–2.26 Å
Ti ×1 at 0.5000 0.5000 0.0000; neighbours 6 O at 2.05–2.22 Å
O ×2 at 0.5000 0.5000 0.7659; neighbours 1 Ti at 2.05 Å, 4 Mg at 2.22 Å, 1 Sr at 2.33 Å
O ×2 at 0.0000 0.0000 0.7523; neighbours 6 Mg at 2.17–2.22 Å
O ×2 at 0.0000 0.5000 0.0000; neighbours 4 Mg at 2.11–2.22 Å, 2 Ti at 2.22 Å
O ×2 at 0.0000 0.5000 0.5000; neighbours 2 Sr at 2.22 Å, 4 Mg at 2.22–2.26 Å
Volume 171.7 Å³ per formula unit, formation energy -44.42 eV per formula unit
Same arrangement of atoms: Mg6MnFeO8, Mg6CdFeO8, Mg6MnHfO8, Mg6NbVO8

---

### Sr3MgTi2O7
Space group P4mm (No. 99), 13 atoms in the conventional cell
Cell: a = 3.874 Å, c = 11.852 Å
Sr ×1 at 0.5000 0.5000 0.5869; neighbours 9 O at 2.25–3.21 Å
Sr ×1 at 0.0000 0.0000 0.0684; neighbours 8 O at 2.59–2.78 Å
Sr ×1 at 0.0000 0.0000 0.3624; neighbours 9 O at 2.62–2.77 Å
Mg ×1 at 0.5000 0.5000 0.8690; neighbours 5 O at 1.91–2.09 Å
Ti ×1 at 0.5000 0.5000 0.2145; neighbours 6 O at 1.94–2.18 Å
Ti ×1 at 0.0000 0.0000 0.7504; neighbours 5 O at 1.86–2.03 Å
O ×2 at 0.0000 0.5000 0.8027; neighbours 2 Ti at 2.03 Å, 2 Mg at 2.09 Å, 2 Sr at 3.21 Å
O ×1 at 0.0000 0.0000 0.5931; neighbours 1 Ti at 1.86 Å, 5 Sr at 2.73 Å
O ×1 at 0.5000 0.5000 0.0305; neighbours 1 Mg at 1.91 Å, 1 Ti at 2.18 Å, 4 Sr at 2.78 Å
O ×2 at 0.0000 0.5000 0.2140; neighbours 2 Ti at 1.94 Å, 4 Sr at 2.59–2.62 Å
O ×1 at 0.5000 0.5000 0.3970; neighbours 1 Ti at 2.16 Å, 5 Sr at 2.25–2.77 Å
Volume 177.9 Å³ per formula unit, formation energy -39.80 eV per formula unit

---

### SrMg14TiO16
Space group P4/mmm (No. 123), 32 atoms in the conventional cell
Cell: a = 8.552 Å, c = 4.330 Å
Sr ×1 at 0.5000 0.5000 0.0000; neighbours 6 O at 2.17–2.32 Å
Mg ×2 at 0.0000 0.5000 0.0000; neighbours 6 O at 1.96–2.17 Å
Mg ×4 at 0.0000 0.2518 0.5000; neighbours 6 O at 2.12–2.17 Å
Mg ×4 at 0.5000 0.2405 0.5000; neighbours 6 O at 2.06–2.22 Å
Mg ×4 at 0.2458 0.2458 0.0000; neighbours 6 O at 2.10–2.18 Å
Ti ×1 at 0.0000 0.0000 0.0000; neighbours 6 O at 2.16 Å
O ×4 at 0.2529 0.0000 0.0000; neighbours 5 Mg at 2.10–2.17 Å, 1 Ti at 2.16 Å
O ×4 at 0.2291 0.5000 0.0000; neighbours 5 Mg at 1.96–2.18 Å, 1 Sr at 2.32 Å
O ×4 at 0.2495 0.2495 0.5000; neighbours 6 Mg at 2.13–2.17 Å
O ×1 at 0.0000 0.0000 0.5000; neighbours 4 Mg at 2.15 Å, 2 Ti at 2.17 Å
O ×2 at 0.0000 0.5000 0.5000; neighbours 6 Mg at 2.06–2.17 Å
O ×1 at 0.5000 0.5000 0.5000; neighbours 2 Sr at 2.17 Å, 4 Mg at 2.22 Å
Volume 316.7 Å³ per formula unit, formation energy -94.74 eV per formula unit
Same arrangement of atoms: Mg14NiBiO16, Mg14NiFeO16, Mg14ZnNiO16, SrMg14ZnO16

---

### Sr4MgTi3O10
Space group I-4m2 (No. 119), 36 atoms in the conventional cell
Cell: a = 3.878 Å, c = 31.118 Å
Sr ×4 at 0.5000 0.5000 0.0595; neighbours 12 O at 2.67–3.05 Å
Sr ×4 at 0.0000 0.0000 0.3178; neighbours 9 O at 2.43–3.01 Å
Mg ×2 at 0.0000 0.5000 0.2500; neighbours 4 O at 2.14 Å
Ti ×2 at 0.0000 0.0000 0.0000; neighbours 6 O at 1.94–2.03 Å
Ti ×4 at 0.5000 0.5000 0.3756; neighbours 5 O at 1.84–1.97 Å
O ×4 at 0.5000 0.0000 0.1320; neighbours 2 Ti at 1.95 Å, 4 Sr at 2.49–2.98 Å
O ×4 at 0.5000 0.5000 0.2788; neighbours 2 Mg at 2.14 Å, 5 Sr at 3.00 Å
O ×4 at 0.0000 0.5000 0.0004; neighbours 2 Ti at 1.94 Å, 4 Sr at 2.67–2.69 Å
O ×4 at 0.0000 0.0000 0.0654; neighbours 2 Ti at 1.84–2.03 Å, 4 Sr at 2.75 Å
O ×4 at 0.0000 0.5000 0.1352; neighbours 2 Ti at 1.97 Å, 4 Sr at 2.43–3.05 Å
Volume 234.0 Å³ per formula unit, formation energy -54.97 eV per formula unit

---

### Sr4MgTm8O16
Space group Pm (No. 6), 29 atoms in the conventional cell
Cell: a = 10.651 Å, b = 3.331 Å, c = 12.076 Å, β = 95.30 °
Sr ×1 at 0.7633 0.0000 0.3630; neighbours 7 O at 2.53–2.80 Å
Sr ×1 at 0.3031 0.5000 0.5816; neighbours 6 O at 2.46–3.03 Å
Sr ×1 at 0.2559 0.0000 0.0939; neighbours 6 O at 2.45–2.74 Å
Sr ×1 at 0.7237 0.5000 0.8545; neighbours 8 O at 2.36–3.38 Å
Tm ×1 at 0.0767 0.5000 0.3958; neighbours 6 O at 2.17–2.42 Å
Tm ×1 at 0.9449 0.0000 0.6184; neighbours 6 O at 2.25–2.34 Å
Tm ×1 at 0.5678 0.5000 0.0975; neighbours 6 O at 2.23–2.31 Å
Tm ×1 at 0.4352 0.0000 0.8595; neighbours 6 O at 2.22–3.19 Å
Tm ×1 at 0.4407 0.0000 0.3651; neighbours 6 O at 2.21–2.35 Å
Tm ×1 at 0.6077 0.5000 0.5957; neighbours 6 O at 2.25–2.31 Å
Tm ×1 at 0.9072 0.0000 0.1375; neighbours 6 O at 2.13–2.34 Å
Tm ×1 at 0.0083 0.5000 0.9263; neighbours 6 O at 2.16–2.27 Å
Mg ×1 at 0.1891 0.5000 0.7976; neighbours 3 O at 2.07–2.20 Å
O ×1 at 0.0532 0.5000 0.1046; neighbours 3 Tm at 2.16–2.34 Å, 2 Sr at 2.74 Å
O ×1 at 0.8777 0.0000 0.9479; neighbours 3 Tm at 2.20–2.28 Å, 2 Sr at 2.53 Å
O ×1 at 0.5935 0.5000 0.4055; neighbours 3 Tm at 2.29–2.35 Å, 2 Sr at 2.55 Å
O ×1 at 0.4660 0.0000 0.5509; neighbours 3 Tm at 2.24–2.28 Å, 2 Sr at 2.46 Å
O ×1 at 0.0002 0.5000 0.7381; neighbours 1 Mg at 2.07 Å, 3 Tm at 2.25–2.27 Å, 1 Sr at 3.38 Å
O ×1 at 0.9860 0.0000 0.3059; neighbours 3 Tm at 2.13–2.17 Å, 1 Sr at 2.53 Å
O ×1 at 0.5185 0.5000 0.7634; neighbours 3 Tm at 2.26–2.31 Å, 2 Sr at 2.36–3.03 Å
O ×1 at 0.4857 0.0000 0.1898; neighbours 3 Tm at 2.21 Å, 1 Sr at 2.61 Å
O ×1 at 0.3831 0.5000 0.9850; neighbours 3 Tm at 2.28–2.35 Å, 2 Sr at 2.58 Å
O ×1 at 0.6104 0.0000 0.9750; neighbours 3 Tm at 2.22–2.30 Å, 2 Sr at 2.58 Å
O ×1 at 0.8930 0.5000 0.4928; neighbours 3 Tm at 2.29–2.37 Å, 2 Sr at 2.60 Å
O ×1 at 0.1260 0.0000 0.5219; neighbours 3 Tm at 2.28–2.34 Å, 2 Sr at 2.57 Å
O ×1 at 0.1454 0.0000 0.9067; neighbours 2 Mg at 2.20 Å, 3 Tm at 2.24–3.19 Å, 1 Sr at 2.45 Å
O ×1 at 0.7737 0.5000 0.1773; neighbours 3 Tm at 2.27–2.31 Å, 2 Sr at 2.80 Å
O ×1 at 0.7363 0.0000 0.6610; neighbours 3 Tm at 2.25–2.33 Å, 2 Sr at 2.88 Å
O ×1 at 0.2965 0.5000 0.3599; neighbours 3 Tm at 2.26–2.42 Å, 1 Sr at 2.67 Å
Volume 426.6 Å³ per formula unit, formation energy -99.68 eV per formula unit

---

### Sr3MgV2O7
Space group Pmm2 (No. 25), 13 atoms in the conventional cell
Cell: a = 3.952 Å, b = 10.970 Å, c = 3.929 Å
Sr ×2 at 0.0000 0.3473 0.4349; neighbours 8 O at 2.58–2.64 Å
Sr ×1 at 0.0000 0.0000 0.4280; neighbours 12 O at 2.61–2.98 Å
Mg ×1 at 0.5000 0.5000 0.9356; neighbours 4 O at 1.96 Å
V ×2 at 0.5000 0.8287 0.9303; neighbours 5 O at 1.89–2.07 Å
O ×2 at 0.0000 0.8110 0.9420; neighbours 2 V at 1.99 Å, 4 Sr at 2.60–2.89 Å
O ×2 at 0.5000 0.8053 0.4530; neighbours 2 V at 1.89–2.07 Å, 4 Sr at 2.59–2.91 Å
O ×1 at 0.5000 0.5000 0.4355; neighbours 2 Mg at 1.96 Å, 4 Sr at 2.59 Å
O ×1 at 0.5000 0.0000 0.9945; neighbours 2 V at 1.90 Å, 4 Sr at 2.61–2.98 Å
O ×1 at 0.0000 0.5000 0.9356; neighbours 2 Mg at 1.98 Å, 4 Sr at 2.58 Å
Volume 170.3 Å³ per formula unit, formation energy -36.04 eV per formula unit